## Relaxed crystal structures (computed, from a machine-learned potential, ±3 kJ/mol per atom)

Na2AlNbSi2SO12
Space group Cc (No. 9), 76 atoms in the conventional cell
Cell: a = 15.080 Å, b = 8.684 Å, c = 8.903 Å, β = 125.91 °
Na ×4 at 0.6817 0.5555 0.7529; neighbours 7 O at 2.29–2.89 Å
Na ×4 at 0.7562 0.7586 0.4876; neighbours 6 O at 2.28–2.60 Å
Nb ×4 at 0.8907 0.7484 0.9299; neighbours 6 O at 1.88–2.09 Å
Al ×4 at 0.5999 0.7302 0.0705; neighbours 6 O at 1.77–2.26 Å
Si ×4 at 0.0050 0.9565 0.7643; neighbours 4 O at 1.59–1.66 Å
Si ×4 at 0.8544 0.3805 0.7517; neighbours 4 O at 1.58–1.67 Å
S ×4 at 0.6437 0.9041 0.7522; neighbours 4 O at 1.43–1.51 Å
O ×4 at 0.1536 0.3590 0.9165; neighbours 1 S at 1.43 Å, 1 Al at 2.26 Å
O ×4 at 0.0822 0.0538 0.9492; neighbours 1 Si at 1.59 Å, 1 Al at 1.80 Å, 2 Na at 2.39–2.89 Å
O ×4 at 0.9713 0.3213 0.9167; neighbours 1 Si at 1.58 Å, 1 Al at 1.77 Å
O ×4 at 0.3402 0.1411 0.0530; neighbours 1 Si at 1.66 Å, 1 Nb at 1.90 Å, 1 Na at 2.43 Å
O ×4 at 0.4386 0.4194 0.0888; neighbours 1 Si at 1.66 Å, 1 Nb at 1.88 Å
O ×4 at 0.5416 0.1552 0.0813; neighbours 1 S at 1.48 Å, 1 Nb at 2.01 Å
O ×4 at 0.7513 0.6925 0.2350; neighbours 1 Si at 1.60 Å, 1 Al at 1.88 Å, 2 Na at 2.28–2.44 Å
O ×4 at 0.5820 0.6502 0.2400; neighbours 1 Si at 1.60 Å, 1 Al at 1.82 Å, 2 Na at 2.29–2.42 Å
O ×4 at 0.6529 0.9322 0.2401; neighbours 1 S at 1.44 Å, 1 Al at 2.14 Å, 1 Na at 2.35 Å
O ×4 at 0.7292 0.8239 0.7435; neighbours 1 S at 1.51 Å, 1 Nb at 2.09 Å, 2 Na at 2.45–2.60 Å
O ×4 at 0.9135 0.8556 0.7624; neighbours 1 Si at 1.63 Å, 1 Nb at 1.95 Å, 1 Na at 2.35 Å
O ×4 at 0.8446 0.5709 0.7647; neighbours 1 Si at 1.67 Å, 1 Nb at 1.95 Å, 2 Na at 2.40–2.58 Å
Volume 236.1 Å³ per formula unit, formation energy -4817 kJ/mol

Na6Al6Nb2Si5S7O48
Space group P1 (No. 1), 222 atoms in the conventional cell
Cell: a = 8.630 Å, b = 14.505 Å, c = 21.802 Å, α = 90.22 °, β = 90.45 °, γ = 90.32 °
Na: neighbours 5 to 8 O at 2.23–3.01 Å
Nb: neighbours 6 O at 1.79–2.26 Å
Al: neighbours 4 to 6 O at 1.71–2.33 Å
Si: neighbours 4 O at 1.56–1.73 Å
S: neighbours 4 O at 1.42–1.54 Å
O: neighbours 0 to 1 Si at 1.56–1.73 Å, 0 to 1 Al at 1.71–2.33 Å, 0 to 1 S at 1.42–1.54 Å, 0 to 3 Na at 2.23–3.01 Å, 0 to 1 Nb at 1.79–2.26 Å
Volume 909.7 Å³ per formula unit, formation energy -17579 kJ/mol

Na6Al3NbSi4S2O24
Space group P1 (No. 1), 120 atoms in the conventional cell
Cell: a = 8.591 Å, b = 8.722 Å, c = 21.643 Å, α = 87.62 °, β = 88.10 °, γ = 60.85 °
Na: neighbours 5 to 8 O at 2.17–3.05 Å
Nb: neighbours 6 O at 1.85–2.23 Å
Al: neighbours 4 to 6 O at 1.71–2.26 Å
Si: neighbours 4 O at 1.57–1.68 Å
S: neighbours 4 O at 1.43–1.51 Å
O: neighbours 0 to 1 Si at 1.57–1.68 Å, 0 to 1 Al at 1.71–2.26 Å, 0 to 1 S at 1.43–1.51 Å, 0 to 3 Na at 2.17–3.05 Å, 0 to 1 Nb at 1.85–2.23 Å
Volume 471.6 Å³ per formula unit, formation energy -10287 kJ/mol

Na2Al4Nb4Si5S7O48
Space group P1 (No. 1), 210 atoms in the conventional cell
Cell: a = 8.470 Å, b = 14.734 Å, c = 21.899 Å, α = 89.88 °, β = 89.63 °, γ = 89.78 °
Na: neighbours 6 to 7 O at 2.26–3.04 Å
Nb: neighbours 6 O at 1.80–2.24 Å
Al: neighbours 4 to 6 O at 1.71–2.13 Å
Si: neighbours 4 O at 1.55–1.71 Å
S: neighbours 4 O at 1.42–1.52 Å
O: neighbours 0 to 1 Si at 1.55–1.71 Å, 0 to 1 Al at 1.71–2.13 Å, 0 to 1 Na at 2.26–3.04 Å, 0 to 1 Nb at 1.80–2.24 Å, 0 to 1 S at 1.42–1.52 Å
Volume 911.0 Å³ per formula unit, formation energy -16272 kJ/mol

Na2Al2Nb6Si7S5O48
Space group P1 (No. 1), 210 atoms in the conventional cell
Cell: a = 8.671 Å, b = 14.970 Å, c = 22.054 Å, α = 89.97 °, β = 89.97 °, γ = 90.00 °
Na: neighbours 5 to 7 O at 2.26–2.99 Å
Nb: neighbours 6 O at 1.81–2.25 Å
Al: neighbours 5 to 6 O at 1.74–2.24 Å
Si: neighbours 4 O at 1.56–1.68 Å
S: neighbours 4 O at 1.44–1.52 Å
O: neighbours 0 to 1 Si at 1.56–1.68 Å, 0 to 1 Al at 1.74–2.24 Å, 0 to 2 Na at 2.26–2.99 Å, 0 to 1 Nb at 1.81–2.25 Å, 0 to 1 S at 1.44–1.52 Å
Volume 954.2 Å³ per formula unit, formation energy -17194 kJ/mol

Na14Al4Nb4Si11SO48
Space group P1 (No. 1), 246 atoms in the conventional cell
Cell: a = 8.820 Å, b = 15.288 Å, c = 21.424 Å, α = 89.85 °, β = 89.99 °, γ = 89.92 °
Na: neighbours 6 to 8 O at 2.27–3.04 Å
Nb: neighbours 6 O at 1.84–2.24 Å
Al: neighbours 5 to 6 O at 1.79–2.17 Å
Si: neighbours 4 O at 1.58–1.68 Å
S: neighbours 4 O at 1.45–1.50 Å
O: neighbours 0 to 1 S at 1.45–1.50 Å, 0 to 1 Al at 1.79–2.17 Å, 0 to 3 Na at 2.27–3.04 Å, 0 to 1 Si at 1.58–1.68 Å, 0 to 1 Nb at 1.84–2.24 Å
Volume 963.0 Å³ per formula unit, formation energy -22391 kJ/mol